Crystal structures of CeSiGe (calculated, machine-learned potential, ±0.5 kcal/mol)

a) I4_1md, 64.1 Å³ per formula unit, relative energy 1.3 kcal/mol; a = 4.151 Å, c = 14.877 Å
   Ce (0.500, 0.500, 0.832): 6 Si at 3.18–3.25 Å, 6 Ge at 3.18–3.24 Å, 8 Ce at 4.15–4.26 Å
   Si (0.000, 0.000, 0.750): 3 Ge at 2.43–2.45 Å, 6 Ce at 3.18–3.25 Å
   Ge (0.000, 0.000, 0.915): 3 Si at 2.43–2.45 Å, 6 Ce at 3.18–3.24 Å

b) Imma, 64.1 Å³ per formula unit, relative energy 0.0 kcal/mol; a = 4.148 Å, b = 4.150 Å, c = 14.905 Å
   Ce (0.000, 0.250, 0.372): 6 Si at 3.15–3.19 Å, 6 Ge at 3.17–3.34 Å, 8 Ce at 4.15–4.34 Å
   Si (0.500, 0.750, 0.287): 2 Si at 2.35 Å, 1 Ge at 2.46 Å, 6 Ce at 3.15–3.19 Å
   Ge (0.500, 0.750, 0.452): 1 Si at 2.46 Å, 2 Ge at 2.52 Å, 6 Ce at 3.17–3.34 Å

Crystal structures of CeSm3 (±7 meV/atom)

a) P6_3/mmc, 131.8 Å³ per formula unit, relative energy 0 meV/atom
   Ce: 12 Sm at 3.58–3.62 Å, 6 Ce at 5.09 Å
   Sm: 8 Sm at 3.57–3.63 Å, 4 Ce at 3.58–3.62 Å

b) Pm-3m, 129.7 Å³ per formula unit, relative energy 0 meV/atom
   Ce: 12 Sm at 3.58 Å, 6 Ce at 5.06 Å
   Sm: 8 Sm at 3.58 Å, 4 Ce at 3.58 Å

Crystal structures of CeTa7O19 (±17 kJ/mol)

A) P-6c2, 332.5 Å³ per formula unit, relative energy 0.0 kJ/mol; a = 6.203 Å, c = 19.954 Å
   Ce (0.333, 0.667, 0.000): 8 O at 2.44–2.62 Å
   Ta (0.028, 0.696, 0.156): 7 O at 1.90–2.41 Å
   Ta (0.000, 0.000, 0.000): 6 O at 1.98 Å
   O (0.088, 0.707, 0.250): 2 Ta at 1.90 Å
   O (0.417, 0.084, 0.154): 3 Ta at 1.99–2.41 Å
   O (0.000, 0.000, 0.169): 3 Ta at 2.00 Å
   O (0.333, 0.667, 0.131): 3 Ta at 2.05 Å, 1 Ce at 2.62 Å
   O (0.043, 0.762, 0.057): 2 Ta at 1.98–2.02 Å, 1 Ce at 2.44 Å

B) P6_322, 334.8 Å³ per formula unit, relative energy 30.4 kJ/mol; a = 6.217 Å, c = 19.995 Å
   Ce (0.667, 0.333, 0.750): 8 O at 2.44–2.67 Å
   Ta (0.361, 0.359, 0.406): 7 O at 1.90–2.44 Å
   Ta (0.333, 0.667, 0.750): 6 O at 1.99 Å
   O (0.754, 0.751, 0.596): 3 Ta at 1.98–2.44 Å
   O (0.625, 0.574, 0.194): 2 Ta at 1.99–2.02 Å, 1 Ce at 2.44 Å
   O (0.667, 0.333, 0.616): 3 Ta at 2.05 Å, 1 Ce at 2.67 Å
   O (0.333, 0.667, 0.590): 3 Ta at 1.98 Å
   O (0.397, 0.397, 0.500): 2 Ta at 1.90 Å

Crystal structures of CeTe (±1.3 kJ/mol)

A) Pm-3m, 56.9 Å³ per formula unit, relative energy 18.3 kJ/mol; a = 3.846 Å
   Ce (0.500, 0.500, 0.500): 8 Te at 3.33 Å, 6 Ce at 3.85 Å
   Te (0.000, 0.000, 0.000): 8 Ce at 3.33 Å
B) Fm-3m, 63.5 Å³ per formula unit, relative energy 0.0 kJ/mol; a = 6.333 Å
   Ce (0.000, 0.500, 0.500): 6 Te at 3.17 Å, 12 Ce at 4.48 Å
   Te (0.500, 0.500, 0.500): 6 Ce at 3.17 Å

Crystal structures of CeTeCl (±0.5 kcal/mol)

A) Pnma, 80.8 Å³ per formula unit, relative energy 0.1 kcal/mol; a = 7.847 Å, b = 4.445 Å, c = 9.261 Å
   Ce (0.237, 0.750, 0.133): 4 Cl at 2.96–3.02 Å, 5 Te at 3.26–3.29 Å
   Te (0.461, 0.750, 0.833): 5 Ce at 3.26–3.29 Å
   Cl (0.865, 0.750, 0.060): 4 Ce at 2.96–3.02 Å

B) P4/nmm, 81.1 Å³ per formula unit, relative energy 0.0 kcal/mol; a = 4.456 Å, c = 8.171 Å; origin choice 2
   Ce (0.750, 0.750, 0.760): 4 Cl at 2.97 Å, 5 Te at 3.24–3.31 Å
   Te (0.750, 0.750, 0.363): 5 Ce at 3.24–3.31 Å
   Cl (0.750, 0.250, 0.000): 4 Ce at 2.97 Å

Crystal structures of CeTh2O6 (±6 kJ/mol)

1) P-3m1, 125.5 Å³ per formula unit, energy above the lowest 0.0 kJ/mol; a = 3.900 Å, c = 9.528 Å
   Ce (0.000, 0.000, 0.000): 8 O at 2.32–2.37 Å
   Th (0.333, 0.667, 0.671): 8 O at 2.39–2.44 Å
   O (0.000, 0.000, 0.244): 1 Ce at 2.32 Å, 3 Th at 2.39 Å
   O (0.333, 0.667, 0.921): 3 Ce at 2.37 Å, 1 Th at 2.39 Å
   O (0.667, 0.333, 0.585): 4 Th at 2.39–2.44 Å

2) Immm, 125.4 Å³ per formula unit, energy above the lowest 0.7 kJ/mol; a = 3.898 Å, b = 5.509 Å, c = 11.679 Å
   Ce (0.000, 0.500, 0.500): 8 O at 2.35–2.37 Å
   Th (0.500, 0.000, 0.334): 8 O at 2.39–2.41 Å
   O (0.000, 0.253, 0.336): 1 Ce at 2.35 Å, 3 Th at 2.40 Å
   O (0.500, 0.745, 0.500): 2 Ce at 2.37 Å, 2 Th at 2.39 Å